Crystal structures (calculated, ±3 kJ/mol per atom)

### Li5Mo2P5O18
Space group P-1 (No. 2), 60 atoms in the conventional cell
Cell: a = 6.528 Å, b = 9.201 Å, c = 10.664 Å, α = 96.14 °, β = 92.59 °, γ = 91.28 °
Li ×2 at 0.3533 0.3711 0.8555; neighbours 5 O at 1.99–2.36 Å
Li ×2 at 0.5746 0.2788 0.5806; neighbours 4 O at 1.95–2.45 Å
Li ×2 at 0.1304 0.2150 0.6585; neighbours 5 O at 1.97–2.18 Å
Li ×2 at 0.8291 0.1263 0.3513; neighbours 4 O at 1.91–2.09 Å
Li ×2 at 0.0374 0.9021 0.1392; neighbours 4 O at 1.94–2.08 Å
Mo ×2 at 0.2265 0.3566 0.4011; neighbours 6 O at 2.03–2.17 Å
Mo ×2 at 0.6584 0.2350 0.0512; neighbours 6 O at 2.09–2.16 Å
P ×2 at 0.7826 0.9914 0.5953; neighbours 4 O at 1.50–1.58 Å
P ×2 at 0.2846 0.5800 0.6562; neighbours 4 O at 1.53 Å
P ×2 at 0.8397 0.7253 0.9014; neighbours 4 O at 1.49–1.59 Å
P ×2 at 0.4855 0.0465 0.7922; neighbours 4 O at 1.50–1.57 Å
P ×2 at 0.8309 0.4155 0.8214; neighbours 4 O at 1.50–1.60 Å
O ×2 at 0.0233 0.8193 0.9569; neighbours 1 P at 1.52 Å, 1 Li at 2.01 Å, 1 Mo at 2.15 Å
O ×2 at 0.6701 0.0699 0.1776; neighbours 1 P at 1.53 Å, 1 Li at 2.09 Å, 1 Mo at 2.14 Å
O ×2 at 0.6615 0.4130 0.2013; neighbours 1 P at 1.54 Å, 1 Li at 2.14 Å, 1 Mo at 2.16 Å
O ×2 at 0.7526 0.5802 0.3988; neighbours 1 P at 1.54 Å, 1 Mo at 2.15 Å, 1 Li at 2.18 Å
O ×2 at 0.7668 0.7577 0.7727; neighbours 1 P at 1.49 Å, 1 Mo at 2.03 Å
O ×2 at 0.5443 0.3527 0.4156; neighbours 1 P at 1.54 Å, 1 Li at 1.96 Å, 1 Mo at 2.08 Å
O ×2 at 0.9069 0.3320 0.3679; neighbours 1 P at 1.53 Å, 1 Li at 1.94 Å, 1 Mo at 2.10 Å
O ×2 at 0.7925 0.8418 0.5171; neighbours 1 P at 1.53 Å, 1 Li at 1.98 Å, 1 Mo at 2.11 Å
O ×2 at 0.7401 0.1150 0.5183; neighbours 1 P at 1.50 Å, 2 Li at 1.91–1.95 Å
O ×2 at 0.9982 0.6904 0.1875; neighbours 1 P at 1.50 Å, 3 Li at 2.00–2.36 Å
O ×2 at 0.6556 0.0751 0.8958; neighbours 1 P at 1.53 Å, 1 Li at 2.07 Å, 1 Mo at 2.09 Å
O ×2 at 0.7397 0.4456 0.6918; neighbours 1 P at 1.53 Å, 1 Li at 2.08 Å, 1 Mo at 2.17 Å
O ×2 at 0.6636 0.3788 0.9093; neighbours 1 P at 1.53 Å, 1 Li at 2.08 Å, 1 Mo at 2.11 Å
O ×2 at 0.3396 0.2689 0.0123; neighbours 1 P at 1.52 Å, 1 Li at 2.01 Å, 1 Mo at 2.14 Å
O ×2 at 0.9310 0.5660 0.8886; neighbours 2 P at 1.59 Å
O ×2 at 0.4137 0.0319 0.3268; neighbours 2 P at 1.57 Å
O ×2 at 0.9691 0.0210 0.6847; neighbours 1 P at 1.51 Å, 3 Li at 1.93–2.10 Å
O ×2 at 0.6091 0.8182 0.2497; neighbours 1 P at 1.50 Å, 3 Li at 1.97–2.45 Å
Volume 318.0 Å³ per formula unit, formation energy -7101 kJ/mol

### K4Li7Mn2O8
Space group P1 (No. 1), 42 atoms in the conventional cell
Cell: a = 5.587 Å, b = 8.753 Å, c = 10.679 Å, α = 90.01 °, β = 97.67 °, γ = 90.02 °
K ×1 at 0.0954 0.0043 0.8365; neighbours 8 O at 2.54–3.29 Å
K ×1 at 0.1331 0.7541 0.3732; neighbours 8 O at 2.65–3.53 Å
K ×1 at 0.4122 0.5033 0.6632; neighbours 8 O at 2.54–3.29 Å
K ×1 at 0.6303 0.7516 0.8566; neighbours 8 O at 2.61–3.52 Å
K ×1 at 0.3761 0.2531 0.1251; neighbours 8 O at 2.66–3.50 Å
K ×1 at 0.6070 0.5000 0.3350; neighbours 8 O at 2.58–3.26 Å
K ×1 at 0.8794 0.2523 0.6414; neighbours 8 O at 2.62–3.54 Å
K ×1 at 0.9005 0.0006 0.1646; neighbours 8 O at 2.59–3.25 Å
Li ×1 at 0.0170 0.4979 0.5052; neighbours 2 O at 1.74 Å
Li ×1 at 0.0880 0.7491 0.6902; neighbours 4 O at 1.88–2.25 Å
Li ×1 at 0.3247 0.4838 0.9288; neighbours 4 O at 1.88–2.09 Å
Li ×1 at 0.1832 0.9835 0.5709; neighbours 4 O at 1.88–2.09 Å
Li ×1 at 0.0794 0.4805 0.2031; neighbours 4 O at 1.89–2.12 Å
Li ×1 at 0.4205 0.2491 0.8098; neighbours 4 O at 1.88–2.25 Å
Li ×1 at 0.4908 0.9941 0.9941; neighbours 2 O at 1.74 Å
Li ×1 at 0.5728 0.0113 0.6910; neighbours 4 O at 1.99–2.12 Å
Li ×1 at 0.4292 0.9810 0.2965; neighbours 4 O at 1.90–2.11 Å
Li ×1 at 0.5884 0.7536 0.1903; neighbours 4 O at 1.89–2.20 Å
Li ×1 at 0.8028 0.0129 0.4360; neighbours 4 O at 1.96–2.06 Å
Li ×1 at 0.9353 0.5109 0.8085; neighbours 4 O at 2.00–2.11 Å
Li ×1 at 0.7051 0.5129 0.0638; neighbours 4 O at 1.96–2.06 Å
Li ×1 at 0.9197 0.2538 0.3097; neighbours 4 O at 1.89–2.20 Å
Mn ×1 at 0.3456 0.2107 0.4498; neighbours 4 O at 1.85–2.08 Å
Mn ×1 at 0.8429 0.2767 0.9524; neighbours 4 O at 2.00–2.12 Å
Mn ×1 at 0.1624 0.7106 0.0500; neighbours 4 O at 1.85–2.07 Å
Mn ×1 at 0.6653 0.7766 0.5472; neighbours 4 O at 2.00–2.12 Å
O ×1 at 0.1328 0.3171 0.8651; neighbours 3 Li at 1.88–2.07 Å, 1 Mn at 2.00 Å, 4 K at 2.67–3.26 Å
O ×1 at 0.1500 0.6894 0.8753; neighbours 1 Mn at 1.87 Å, 3 Li at 2.03–2.09 Å, 4 K at 2.77–3.29 Å
O ×1 at 0.1381 0.0570 0.3846; neighbours 1 Mn at 1.85 Å, 4 Li at 2.06–2.20 Å, 2 K at 2.59–2.65 Å
O ×1 at 0.1695 0.4120 0.3905; neighbours 3 Li at 1.75–2.09 Å, 1 Mn at 2.08 Å, 5 K at 2.70–3.49 Å
O ×1 at 0.3593 0.1889 0.6246; neighbours 1 Mn at 1.87 Å, 3 Li at 2.03–2.09 Å, 4 K at 2.77–3.29 Å
O ×1 at 0.3746 0.8166 0.6339; neighbours 3 Li at 1.88–2.08 Å, 1 Mn at 2.00 Å, 4 K at 2.67–3.27 Å
O ×1 at 0.6372 0.4545 0.8822; neighbours 4 Li at 1.90–2.25 Å, 1 Mn at 2.02 Å, 3 K at 2.54–3.54 Å
O ×1 at 0.3378 0.9117 0.1101; neighbours 3 Li at 1.75–2.08 Å, 1 Mn at 2.07 Å, 5 K at 2.70–3.46 Å
O ×1 at 0.3693 0.5567 0.1153; neighbours 1 Mn at 1.85 Å, 4 Li at 2.06–2.20 Å, 2 K at 2.58–2.66 Å
O ×1 at 0.6432 0.0821 0.8818; neighbours 3 Li at 1.74–2.12 Å, 1 Mn at 2.12 Å, 6 K at 2.72–3.50 Å
O ×1 at 0.6094 0.1846 0.3597; neighbours 1 Mn at 1.88 Å, 3 Li at 1.96–2.11 Å, 4 K at 2.73–3.24 Å
O ×1 at 0.6377 0.8197 0.3601; neighbours 3 Li at 1.89–2.04 Å, 1 Mn at 2.02 Å, 4 K at 2.81–3.14 Å
O ×1 at 0.8641 0.5825 0.6188; neighbours 3 Li at 1.74–2.11 Å, 1 Mn at 2.12 Å, 6 K at 2.72–3.53 Å
O ×1 at 0.8707 0.9547 0.6177; neighbours 4 Li at 1.90–2.25 Å, 1 Mn at 2.02 Å, 3 K at 2.54–3.52 Å
O ×1 at 0.8709 0.3196 0.1397; neighbours 3 Li at 1.89–2.04 Å, 1 Mn at 2.02 Å, 4 K at 2.81–3.14 Å
O ×1 at 0.8981 0.6847 0.1398; neighbours 1 Mn at 1.88 Å, 3 Li at 1.96–2.12 Å, 4 K at 2.73–3.24 Å
Volume 258.8 Å³ per formula unit, formation energy -3720 kJ/mol


Crystal structures (±0.7 kcal/mol per atom)

### Sr2NiRuO6
Space group Fm-3m (No. 225), 40 atoms in the conventional cell
Cell: a = 7.775 Å
Sr ×8 at 0.2500 0.7500 0.2500; neighbours 12 O at 2.75 Å
Ni ×4 at 0.5000 0.5000 0.0000; neighbours 6 O at 1.98 Å
Ru ×4 at 0.0000 0.0000 0.5000; neighbours 6 O at 1.91 Å
O ×24 at 0.0000 0.0000 0.7450; neighbours 1 Ru at 1.91 Å, 1 Ni at 1.98 Å, 4 Sr at 2.75 Å
Volume 117.5 Å³ per formula unit, formation energy −450 kcal/mol
Same arrangement of atoms: Rb2CuCeCl6, Ba2LaBiO6, Cs2NaErCl6, Eu2FeWO6

---

### SrNiEuBiO6
Space group F-43m (No. 216), 40 atoms in the conventional cell
Cell: a = 7.988 Å
Sr ×4 at 0.5000 0.0000 0.0000; neighbours 12 O at 2.82 Å
Eu ×4 at 0.5000 0.5000 0.0000; neighbours 12 O at 2.82 Å
Ni ×4 at 0.2500 0.7500 0.2500; neighbours 6 O at 1.97 Å
Bi ×4 at 0.7500 0.2500 0.7500; neighbours 6 O at 2.03 Å
O ×24 at 0.5039 0.7500 0.7500; neighbours 1 Ni at 1.97 Å, 1 Bi at 2.03 Å, 2 Sr at 2.82 Å, 2 Eu at 2.82 Å
Volume 127.4 Å³ per formula unit, formation energy −445 kcal/mol
Same arrangement of atoms: NaHfSnWO6, KCaDyWO6, NdEuFeHfO6, BaCaInNbO6